Relaxed crystal structures (calculated, machine-learned potential, ±0.03 eV per atom)

### Mn3O2F4
Space group P1 (No. 1), 18 atoms in the conventional cell
Cell: a = 4.618 Å, b = 5.769 Å, c = 7.699 Å, α = 88.87 °, β = 88.10 °, γ = 88.77 °
Mn ×1 at 0.5238 0.5034 0.0046; neighbours 3 O at 1.87–1.95 Å, 3 F at 2.02–2.17 Å
Mn ×1 at 0.5113 0.8274 0.6577; neighbours 4 F at 2.04–2.16 Å, 2 O at 2.17–2.24 Å
Mn ×1 at 0.4603 0.1878 0.3484; neighbours 2 O at 1.79–2.01 Å, 4 F at 1.95–2.22 Å
Mn ×1 at 0.0018 0.3452 0.6738; neighbours 2 O at 1.85–1.92 Å, 4 F at 2.02–2.08 Å
Mn ×1 at 0.9969 0.6479 0.3081; neighbours 2 O at 1.83 Å, 4 F at 1.98–2.15 Å
Mn ×1 at 0.9846 0.9838 0.0049; neighbours 5 F at 2.00–2.29 Å, 1 O at 2.07 Å
O ×1 at 0.8113 0.6774 0.1024; neighbours 3 Mn at 1.83–2.07 Å
O ×1 at 0.7131 0.5250 0.7787; neighbours 3 Mn at 1.85–2.17 Å
O ×1 at 0.2926 0.1536 0.5606; neighbours 3 Mn at 1.79–2.24 Å
O ×1 at 0.3023 0.4700 0.2241; neighbours 3 Mn at 1.83–2.01 Å
F ×1 at 0.7875 0.3646 0.4427; neighbours 3 Mn at 2.00–2.15 Å
F ×1 at 0.8147 0.0505 0.7630; neighbours 3 Mn at 2.02–2.11 Å
F ×1 at 0.6823 0.1869 0.1288; neighbours 3 Mn at 1.95–2.17 Å
F ×1 at 0.7071 0.8653 0.4142; neighbours 3 Mn at 1.98–2.22 Å
F ×1 at 0.3182 0.8025 0.8989; neighbours 3 Mn at 2.00–2.11 Å
F ×1 at 0.1694 0.6353 0.5460; neighbours 3 Mn at 2.02–2.16 Å
F ×1 at 0.2033 0.9674 0.2409; neighbours 3 Mn at 1.97–2.14 Å
F ×1 at 0.2195 0.3059 0.9021; neighbours 3 Mn at 2.02–2.29 Å
Volume 102.4 Å³ per formula unit, formation energy -22.54 eV per formula unit

### Mn6O5F7
Space group P1 (No. 1), 36 atoms in the conventional cell
Cell: a = 4.626 Å, b = 5.588 Å, c = 15.368 Å, α = 88.48 °, β = 89.77 °, γ = 88.57 °
Mn ×1 at 0.0480 0.1591 0.5807; neighbours 2 O at 1.83–1.88 Å, 4 F at 1.96–2.14 Å
Mn ×1 at 0.0081 0.8203 0.7550; neighbours 3 O at 2.05–2.07 Å, 3 F at 2.12–2.33 Å
Mn ×1 at 0.0102 0.1308 0.9197; neighbours 2 O at 1.81–1.89 Å, 4 F at 2.02–2.09 Å
Mn ×1 at 0.0070 0.1824 0.2520; neighbours 3 O at 2.06–2.08 Å, 3 F at 2.19–2.31 Å
Mn ×1 at 0.0079 0.8604 0.4198; neighbours 2 O at 1.78–1.99 Å, 4 F at 1.99–2.11 Å
Mn ×1 at 0.0380 0.8392 0.0804; neighbours 2 O at 1.83–1.91 Å, 4 F at 1.92–2.10 Å
Mn ×1 at 0.4609 0.3244 0.4146; neighbours 3 O at 1.86–1.95 Å, 3 F at 1.96–2.36 Å
Mn ×1 at 0.4734 0.3419 0.0815; neighbours 3 O at 1.83–2.07 Å, 3 F at 2.02–2.30 Å
Mn ×1 at 0.5087 0.3854 0.7514; neighbours 2 O at 1.84–1.88 Å, 4 F at 1.95–2.27 Å
Mn ×1 at 0.4728 0.6584 0.9162; neighbours 3 O at 1.89–1.91 Å, 3 F at 2.01–2.14 Å
Mn ×1 at 0.4802 0.6570 0.5797; neighbours 3 O at 1.82–2.10 Å, 3 F at 1.98–2.34 Å
Mn ×1 at 0.5096 0.6217 0.2503; neighbours 2 O at 1.84–1.89 Å, 4 F at 1.96–2.17 Å
O ×1 at 0.2170 0.0822 0.3653; neighbours 3 Mn at 1.78–2.06 Å
O ×1 at 0.2129 0.0922 0.0260; neighbours 3 Mn at 1.83–2.07 Å
O ×1 at 0.2186 0.8961 0.8679; neighbours 3 Mn at 1.81–2.05 Å
O ×1 at 0.2246 0.8894 0.5302; neighbours 3 Mn at 1.88–1.99 Å
O ×1 at 0.3025 0.6186 0.6850; neighbours 3 Mn at 1.82–2.06 Å
O ×1 at 0.2767 0.3708 0.5210; neighbours 3 Mn at 1.83–2.10 Å
O ×1 at 0.3040 0.3965 0.1869; neighbours 3 Mn at 1.83–2.08 Å
O ×1 at 0.2800 0.6064 0.0253; neighbours 3 Mn at 1.90 Å
O ×1 at 0.6868 0.6189 0.8127; neighbours 3 Mn at 1.84–2.07 Å
O ×1 at 0.6868 0.3772 0.3137; neighbours 3 Mn at 1.84–2.06 Å
F ×1 at 0.2708 0.1424 0.7008; neighbours 3 Mn at 1.95–2.33 Å
F ×1 at 0.2628 0.8763 0.1973; neighbours 3 Mn at 1.96–2.24 Å
F ×1 at 0.2296 0.3949 0.8591; neighbours 3 Mn at 2.02–2.10 Å
F ×1 at 0.2246 0.5962 0.3603; neighbours 3 Mn at 2.00–2.14 Å
F ×1 at 0.7139 0.3597 0.9717; neighbours 3 Mn at 2.02–2.14 Å
F ×1 at 0.7767 0.4132 0.6280; neighbours 3 Mn at 2.02–2.27 Å
F ×1 at 0.7146 0.6453 0.4719; neighbours 3 Mn at 1.98–2.36 Å
F ×1 at 0.7867 0.6133 0.1362; neighbours 3 Mn at 1.92–2.30 Å
F ×1 at 0.7617 0.1418 0.8099; neighbours 3 Mn at 1.97–2.28 Å
F ×1 at 0.7592 0.1270 0.4736; neighbours 3 Mn at 1.96–2.14 Å
F ×1 at 0.7912 0.9328 0.6394; neighbours 3 Mn at 1.96–2.34 Å
F ×1 at 0.7505 0.8683 0.9771; neighbours 3 Mn at 2.01–2.09 Å
F ×1 at 0.7667 0.1031 0.1338; neighbours 3 Mn at 2.03–2.19 Å
F ×1 at 0.7561 0.8564 0.3054; neighbours 3 Mn at 1.97–2.31 Å
Volume 198.5 Å³ per formula unit, formation energy -43.12 eV per formula unit

### Mn3O4F2
Space group P1 (No. 1), 18 atoms in the conventional cell
Cell: a = 5.360 Å, b = 5.400 Å, c = 7.200 Å, α = 71.50 °, β = 72.08 °, γ = 71.33 °
Mn ×1 at 0.6861 0.6945 0.8348; neighbours 4 O at 1.79–1.94 Å, 2 F at 1.96–2.07 Å
Mn ×1 at 0.3332 0.3422 0.6749; neighbours 4 O at 1.91–1.97 Å, 2 F at 2.01–2.05 Å
Mn ×1 at 0.6416 0.6569 0.3128; neighbours 4 O at 1.85–2.01 Å, 2 F at 1.94–2.22 Å
Mn ×1 at 0.3138 0.3291 0.1738; neighbours 5 O at 1.83–1.99 Å, 1 F at 2.06 Å
Mn ×1 at 0.9937 0.9997 0.4948; neighbours 4 O at 1.90–1.94 Å, 2 F at 2.02–2.04 Å
Mn ×1 at 0.0306 0.9837 0.9999; neighbours 3 O at 1.87–1.91 Å, 3 F at 2.01–2.05 Å
O ×1 at 0.0332 0.6500 0.6714; neighbours 3 Mn at 1.86–1.91 Å
O ×1 at 0.3483 0.9691 0.3288; neighbours 3 Mn at 1.89–1.91 Å
O ×1 at 0.2420 0.2274 0.9660; neighbours 3 Mn at 1.91–1.94 Å
O ×1 at 0.7857 0.7822 0.0161; neighbours 3 Mn at 1.79–2.01 Å
O ×1 at 0.4210 0.4239 0.3785; neighbours 3 Mn at 1.85–1.99 Å
O ×1 at 0.9636 0.3578 0.3202; neighbours 3 Mn at 1.83–1.95 Å
O ×1 at 0.6324 0.0268 0.6671; neighbours 3 Mn at 1.81–1.94 Å
O ×1 at 0.3270 0.6832 0.0041; neighbours 3 Mn at 1.87–1.94 Å
F ×1 at 0.8699 0.8790 0.3037; neighbours 3 Mn at 1.94–2.05 Å
F ×1 at 0.5917 0.5689 0.6433; neighbours 3 Mn at 1.96–2.22 Å
F ×1 at 0.0790 0.1222 0.7004; neighbours 3 Mn at 2.01 Å
F ×1 at 0.7075 0.3034 0.0094; neighbours 3 Mn at 2.02–2.07 Å
Volume 91.1 Å³ per formula unit, formation energy -19.15 eV per formula unit

### Mn3OF5
Space group C2/m (No. 12), 36 atoms in the conventional cell
Cell: a = 9.218 Å, b = 6.977 Å, c = 7.425 Å, β = 111.95 °
Mn ×2 at 0.5000 0.0000 0.5000; neighbours 6 F at 2.08–2.14 Å
Mn ×4 at 0.1467 0.0000 0.6519; neighbours 2 O at 1.85 Å, 4 F at 1.99–2.15 Å, 1 Mn at 2.80 Å
Mn ×2 at 0.5000 0.0000 0.0000; neighbours 6 F at 2.06–2.19 Å
Mn ×4 at 0.1606 0.0000 0.1740; neighbours 1 O at 2.06 Å, 5 F at 2.09–2.17 Å
O ×4 at 0.0632 0.0000 0.3823; neighbours 3 Mn at 1.85–2.06 Å
F ×8 at 0.6609 0.8070 0.6814; neighbours 3 Mn at 2.08–2.15 Å
F ×4 at 0.5000 0.2953 0.0000; neighbours 3 Mn at 2.06–2.11 Å
F ×4 at 0.7510 0.0000 0.0596; neighbours 3 Mn at 1.99–2.19 Å
F ×4 at 0.3712 0.0000 0.6875; neighbours 3 Mn at 1.99–2.18 Å
Volume 110.7 Å³ per formula unit, formation energy -24.83 eV per formula unit

### MnOF
Space group P2_1/c (No. 14), 12 atoms in the conventional cell
Cell: a = 4.948 Å, b = 4.608 Å, c = 5.842 Å, β = 95.01 °
Mn ×4 at 0.7260 0.4758 0.1556; neighbours 3 O at 1.84–2.06 Å, 3 F at 1.97–2.45 Å, 1 Mn at 2.77 Å
O ×4 at 0.5696 0.2171 0.4002; neighbours 3 Mn at 1.84–2.06 Å
F ×4 at 0.9379 0.7510 0.3600; neighbours 3 Mn at 1.97–2.45 Å
Volume 33.2 Å³ per formula unit, formation energy -6.93 eV per formula unit

### Mn4O7F
Space group P1 (No. 1), 24 atoms in the conventional cell
Cell: a = 4.351 Å, b = 7.211 Å, c = 7.230 Å, α = 84.39 °, β = 89.61 °, γ = 89.61 °
Mn ×1 at 0.5239 0.5677 0.0514; neighbours 5 O at 1.82–1.92 Å, 1 F at 1.89 Å, 1 Mn at 2.77 Å
Mn ×1 at 0.5043 0.9484 0.9480; neighbours 6 O at 1.88–1.95 Å, 2 Mn at 2.77–2.82 Å
Mn ×1 at 0.4772 0.0528 0.5623; neighbours 5 O at 1.81–1.92 Å, 1 F at 1.94 Å, 1 Mn at 2.82 Å
Mn ×1 at 0.4956 0.4435 0.4446; neighbours 6 O at 1.83–1.95 Å
Mn ×1 at 0.9881 0.2996 0.7935; neighbours 5 O at 1.90–1.99 Å, 1 F at 2.10 Å
Mn ×1 at 0.9998 0.6944 0.6959; neighbours 6 O at 1.86–1.97 Å
Mn ×1 at 0.0161 0.7917 0.3038; neighbours 5 O at 1.81–1.93 Å, 1 F at 1.97 Å
Mn ×1 at 0.9973 0.1994 0.1980; neighbours 4 O at 1.91–1.93 Å, 2 F at 2.06–2.09 Å
O ×1 at 0.7678 0.1539 0.9836; neighbours 3 Mn at 1.90 Å
O ×1 at 0.7748 0.5226 0.8506; neighbours 3 Mn at 1.86–1.93 Å
O ×1 at 0.7698 0.6494 0.4834; neighbours 3 Mn at 1.89–1.95 Å
O ×1 at 0.7310 0.9063 0.7324; neighbours 3 Mn at 1.89–1.96 Å
O ×1 at 0.7133 0.2615 0.5826; neighbours 3 Mn at 1.83–1.99 Å
O ×1 at 0.7429 0.7719 0.0973; neighbours 3 Mn at 1.82–1.93 Å
O ×1 at 0.7327 0.4101 0.2312; neighbours 3 Mn at 1.88–1.93 Å
O ×1 at 0.2665 0.0925 0.7718; neighbours 3 Mn at 1.81–1.93 Å
O ×1 at 0.2683 0.5991 0.2638; neighbours 3 Mn at 1.81–1.92 Å
O ×1 at 0.2754 0.7358 0.9033; neighbours 3 Mn at 1.88–1.97 Å
O ×1 at 0.2584 0.2315 0.4068; neighbours 3 Mn at 1.88–1.93 Å
O ×1 at 0.2228 0.8451 0.5170; neighbours 3 Mn at 1.86–1.92 Å
O ×1 at 0.2317 0.9790 0.1580; neighbours 3 Mn at 1.88–1.95 Å
O ×1 at 0.2331 0.4828 0.6511; neighbours 3 Mn at 1.88–1.92 Å
F ×1 at 0.7389 0.9984 0.3563; neighbours 3 Mn at 1.94–2.09 Å
F ×1 at 0.2700 0.3626 0.0134; neighbours 3 Mn at 1.89–2.10 Å
Volume 112.9 Å³ per formula unit, formation energy -23.09 eV per formula unit

* * *

Relaxed crystal structures (±0.7 kcal/mol per atom)

### Mn2O3F
Space group Pnma (No. 62), 24 atoms in the conventional cell
Cell: a = 5.640 Å, b = 6.230 Å, c = 8.038 Å
Mn ×4; neighbours 4 O at 1.92 Å, 2 F at 2.21 Å, 2 Mn at 2.80 Å
Mn ×4; neighbours 5 O at 1.85–1.92 Å, 1 F at 1.92 Å, 4 Mn at 2.80–2.82 Å
O ×8; neighbours 3 Mn at 1.88–1.92 Å
O ×4; neighbours 3 Mn at 1.85–1.93 Å
F ×4; neighbours 3 Mn at 1.92–2.21 Å
Volume 70.6 Å³ per formula unit, formation energy -276 kcal/mol

---

### Mn6O5F7
Space group P1 (No. 1), 36 atoms in the conventional cell
Cell: a = 5.277 Å, b = 5.346 Å, c = 14.259 Å, α = 96.65 °, β = 91.89 °, γ = 91.03 °
Mn ×1; neighbours 2 O at 1.84–1.95 Å, 4 F at 1.87–2.24 Å
Mn ×1; neighbours 4 O at 1.87–1.99 Å, 2 F at 2.05–2.28 Å
Mn ×1; neighbours 3 O at 1.86–1.96 Å, 2 F at 1.90–2.28 Å
Mn ×1; neighbours 2 O at 1.86–1.89 Å, 4 F at 1.87–2.14 Å
Mn ×1; neighbours 2 O at 1.85–1.90 Å, 4 F at 1.91–2.20 Å
Mn ×1; neighbours 3 F at 2.05–2.10 Å, 3 O at 2.10–2.21 Å
Mn ×1; neighbours 3 O at 1.85–2.12 Å, 3 F at 1.90–2.20 Å
Mn ×1; neighbours 3 O at 1.91 Å, 3 F at 1.94–2.22 Å
Mn ×1; neighbours 3 O at 1.82–1.94 Å, 3 F at 2.00–2.46 Å
Mn ×1; neighbours 3 O at 1.89 Å, 3 F at 1.97–2.27 Å
Mn ×1; neighbours 4 F at 2.04–2.14 Å, 2 O at 2.12–2.66 Å
Mn ×1; neighbours 3 O at 1.85–2.03 Å, 3 F at 2.02–2.22 Å
O ×1; neighbours 4 Mn at 1.86–2.66 Å
O ×1; neighbours 3 Mn at 1.88–1.89 Å
O ×1; neighbours 3 Mn at 1.85–2.10 Å
O ×1; neighbours 3 Mn at 1.85–1.97 Å
O ×1; neighbours 3 Mn at 1.86–1.94 Å
O ×1; neighbours 4 Mn at 1.92–2.16 Å
O ×1; neighbours 3 Mn at 1.82–2.21 Å
O ×1; neighbours 3 Mn at 1.90–1.93 Å
O ×1; neighbours 4 Mn at 1.92–2.12 Å
O ×1; neighbours 3 Mn at 1.84–1.92 Å
F ×1; neighbours 3 Mn at 1.91–2.22 Å
F ×1; neighbours 3 Mn at 2.00–2.27 Å
F ×1; neighbours 3 Mn at 1.87–2.22 Å
F ×1; neighbours 2 Mn at 2.04 Å
F ×1; neighbours 3 Mn at 1.97–2.14 Å
F ×1; neighbours 3 Mn at 2.02–2.24 Å
F ×1; neighbours 2 Mn at 1.87–2.14 Å
F ×1; neighbours 3 Mn at 2.00–2.20 Å
F ×1; neighbours 2 Mn at 1.90–2.12 Å
F ×1; neighbours 3 Mn at 1.89–2.28 Å
F ×1; neighbours 3 Mn at 1.91–2.15 Å
F ×1; neighbours 3 Mn at 1.94–2.46 Å
F ×1; neighbours 2 Mn at 1.94–2.05 Å
F ×1; neighbours 3 Mn at 1.90–2.28 Å
Volume 199.6 Å³ per formula unit, formation energy -995 kcal/mol

---

### Mn6O7F5
Space group Amm2 (No. 38), 36 atoms in the conventional cell
Cell: a = 8.919 Å, b = 6.152 Å, c = 6.837 Å
Mn ×4; neighbours 3 O at 1.88–1.90 Å, 3 F at 1.97–2.16 Å, 1 Mn at 2.80 Å
Mn ×2; neighbours 2 O at 1.86 Å, 4 F at 1.97–2.01 Å
Mn ×4; neighbours 4 O at 1.93 Å, 2 F at 2.10–2.17 Å
Mn ×2; neighbours 5 O at 1.89–1.93 Å, 1 F at 1.99 Å
O ×2; neighbours 3 Mn at 1.90–1.93 Å
O ×8; neighbours 3 Mn at 1.88–1.93 Å
O ×4; neighbours 3 Mn at 1.86–1.93 Å
F ×4; neighbours 3 Mn at 1.97–2.10 Å
F ×2; neighbours 3 Mn at 1.99–2.16 Å
F ×4; neighbours 3 Mn at 1.97–2.17 Å
Volume 187.6 Å³ per formula unit, formation energy -935 kcal/mol

---

### Mn5OF11
Space group P1 (No. 1), 17 atoms in the conventional cell
Cell: a = 5.259 Å, b = 6.157 Å, c = 7.655 Å, α = 83.69 °, β = 80.73 °, γ = 74.37 °
Mn ×1; neighbours 6 F at 2.08–2.18 Å
Mn ×1; neighbours 1 O at 1.85 Å, 5 F at 1.85–2.12 Å, 1 Mn at 2.82 Å
Mn ×1; neighbours 1 O at 2.09 Å, 5 F at 2.11–2.38 Å
Mn ×1; neighbours 6 F at 1.81–2.09 Å
Mn ×1; neighbours 1 O at 1.83 Å, 5 F at 1.90–2.15 Å, 1 Mn at 2.82 Å
O ×1; neighbours 3 Mn at 1.83–2.09 Å
F ×1; neighbours 3 Mn at 2.08–2.15 Å
F ×1; neighbours 2 Mn at 1.82–2.08 Å
F ×1; neighbours 3 Mn at 2.09–2.11 Å
F ×1; neighbours 2 Mn at 1.92–1.94 Å
F ×1; neighbours 2 Mn at 1.85–2.10 Å
F ×1; neighbours 2 Mn at 1.90–1.94 Å
F ×1; neighbours 2 Mn at 1.90–1.92 Å
F ×1; neighbours 3 Mn at 1.94–2.38 Å
F ×1; neighbours 3 Mn at 2.09–2.13 Å
F ×1; neighbours 3 Mn at 2.03–2.18 Å
F ×1; neighbours 2 Mn at 1.81–2.15 Å
Volume 235.0 Å³ per formula unit, formation energy -1048 kcal/mol